Crystal structure (calculated, from a machine-learned potential, ±0.7 kcal/mol per atom)

### Na3BSbAsO7
Space group P2_1/m (No. 11), 26 atoms in the conventional cell
Cell: a = 5.370 Å, b = 6.914 Å, c = 9.512 Å, β = 94.72 °
Na ×2; neighbours 6 O at 2.42–2.96 Å
Na ×4; neighbours 6 O at 2.30–2.63 Å
B ×2; neighbours 3 O at 1.32–1.43 Å, 1 Sb at 2.59 Å
Sb ×2; neighbours 5 O at 2.00–2.26 Å, 1 B at 2.59 Å
As ×2; neighbours 4 O at 1.65–1.70 Å
O ×2; neighbours 1 B at 1.32 Å, 4 Na at 2.30–2.96 Å
O ×2; neighbours 1 B at 1.43 Å, 1 Sb at 2.00 Å, 3 Na at 2.42–2.65 Å
O ×2; neighbours 1 B at 1.39 Å, 1 Sb at 2.26 Å, 3 Na at 2.43–2.53 Å
O ×4; neighbours 1 As at 1.70 Å, 1 Sb at 2.21 Å, 2 Na at 2.38–2.65 Å
O ×2; neighbours 1 As at 1.65 Å, 2 Na at 2.31 Å
O ×2; neighbours 1 As at 1.70 Å, 1 Sb at 2.17 Å, 2 Na at 2.63 Å
Volume 176.0 Å³ per formula unit, formation energy -594 kcal/mol